# Crystal structure (computed, ±3 kJ/mol per atom)

### Cs6Bi4O9
Space group P-1 (No. 2), 38 atoms in the conventional cell
Cell: a = 8.065 Å, b = 9.851 Å, c = 12.082 Å, α = 103.95 °, β = 93.75 °, γ = 91.76 °
Cs ×2 at 0.8531 0.8530 0.5548
Cs ×2 at 0.3787 0.6350 0.9409
Cs ×2 at 0.4474 0.2377 0.7404
Cs ×2 at 0.1193 0.9608 0.8646
Cs ×2 at 0.6211 0.5523 0.6377
Cs ×2 at 0.9388 0.2485 0.7483
Bi ×2 at 0.1112 0.5460 0.6337
Bi ×2 at 0.3871 0.0676 0.1442
Bi ×2 at 0.6600 0.1651 0.4165
Bi ×2 at 0.1321 0.3589 0.0708
O ×2 at 0.7449 0.7226 0.0684
O ×2 at 0.2302 0.8982 0.1033
O ×2 at 0.1892 0.9938 0.6319
O ×2 at 0.8981 0.3771 0.5121
O ×2 at 0.2908 0.5237 0.1442
O ×2 at 0.2969 0.7283 0.7079
O ×2 at 0.7948 0.7814 0.8244
O ×2 at 0.4373 0.0636 0.3148
O ×2 at 0.2883 0.4060 0.6000
Volume 464.3 Å³ per formula unit, formation energy -2686 kJ/mol


# Crystal structures (±0.05 eV per atom)

Cs3BiO3
Space group P2_13 (No. 198), 28 atoms in the conventional cell
Cell: a = 9.099 Å
Cs ×4 at 0.0289 0.0289 0.0289
Cs ×4 at 0.9677 0.4677 0.0323
Cs ×4 at 0.2277 0.2723 0.7277
Bi ×4 at 0.7398 0.7602 0.2398
O ×12 at 0.5381 0.2453 0.7014
Volume 188.4 Å³ per formula unit, formation energy −10.63 eV per formula unit

Cs2BiWPO8
Space group Ibca (No. 73), 104 atoms in the conventional cell
Cell: a = 7.112 Å, b = 12.569 Å, c = 21.249 Å
Cs ×16 at 0.0313 0.0855 0.6592
Bi ×8 at 0.2500 0.8364 0.5000
P ×8 at 0.2500 0.0727 0.5000
W ×8 at 0.0000 0.7500 0.6573
O ×16 at 0.0801 0.1477 0.5079
O ×16 at 0.7295 0.4972 0.9431
O ×16 at 0.2010 0.7832 0.6102
O ×16 at 0.0615 0.6403 0.7052
Volume 237.4 Å³ per formula unit, formation energy −29.24 eV per formula unit

Cs12Bi6Sn2O
Space group P-3m1 (No. 164), 21 atoms in the conventional cell
Cell: a = 12.764 Å, c = 6.507 Å
Cs ×6 at 0.9051 0.4525 0.2494
Cs ×6 at 0.2219 0.1109 0.2701
Sn ×2 at 0.6667 0.3333 0.7496
Bi ×6 at 0.5878 0.7939 0.2445
O ×1 at 0.0000 0.0000 0.5000
Volume 918.2 Å³ per formula unit, formation energy −13.33 eV per formula unit

CsRb2Bi
Space group F222 (No. 22), 16 atoms in the conventional cell
Cell: a = 8.921 Å, b = 8.965 Å, c = 9.294 Å
Cs ×4 at 0.7500 0.7500 0.2500
Rb ×4 at 0.7500 0.2500 0.2500
Rb ×4 at 0.5000 0.5000 0.5000
Bi ×4 at 0.5000 0.0000 0.5000
Volume 185.8 Å³ per formula unit, formation energy −1.66 eV per formula unit